## Crystal structures (computed, machine-learned potential, ±0.7 kcal/mol per atom)

### ZnW2O5
Space group Pmmn (No. 59), 16 atoms in the conventional cell, origin choice 2
Cell: a = 3.812 Å, b = 11.394 Å, c = 6.830 Å
Zn ×2 at 0.2500 0.7500 0.8698
W ×4 at 0.7500 0.5866 0.3721; neighbours 5 O at 1.68–2.06 Å
O ×2 at 0.2500 0.2500 0.6083; neighbours 2 W at 1.87 Å
O ×4 at 0.2500 0.5648 0.4641; neighbours 3 W at 2.02–2.06 Å
O ×4 at 0.7500 0.9438 0.1308; neighbours 1 W at 1.68 Å
Volume 148.3 Å³ per formula unit, formation energy −272 kcal/mol

### ZnW5O7
Space group Cm (No. 8), 52 atoms in the conventional cell
Cell: a = 11.347 Å, b = 2.768 Å, c = 18.187 Å, β = 98.52 °
Zn ×2 at 0.2147 0.5000 0.7608; neighbours 6 O at 2.00–2.27 Å
Zn ×2 at 0.1933 0.0000 0.2792; neighbours 6 O at 2.03–2.23 Å
W ×2 at 0.2839 0.0000 0.5811; neighbours 5 O at 2.05–2.35 Å, 5 W at 2.76–2.83 Å
W ×2 at 0.0034 0.5000 0.1405; neighbours 6 O at 1.97–2.25 Å, 3 W at 2.61–2.77 Å
W ×2 at 0.4050 0.5000 0.4787; neighbours 2 O at 2.04 Å, 6 W at 2.77–2.83 Å
W ×2 at 0.0319 0.0000 0.9941; neighbours 4 O at 2.03–2.80 Å, 8 W at 2.73–2.88 Å
W ×2 at 0.0150 0.5000 0.8553; neighbours 5 O at 2.00–2.21 Å, 5 W at 2.66–2.86 Å
W ×2 at 0.1139 0.5000 0.4604; neighbours 3 O at 1.98–2.15 Å, 5 W at 2.65–2.81 Å
W ×2 at 0.2029 0.5000 0.0850; neighbours 4 O at 2.03–2.13 Å, 5 W at 2.61–2.77 Å
W ×2 at 0.3225 0.0000 0.9232; neighbours 6 O at 2.02–2.23 Å, 5 W at 2.66–2.88 Å
W ×2 at 0.0216 0.5000 0.6422; neighbours 6 O at 1.88–2.20 Å, 3 W at 2.76 Å
W ×2 at 0.4504 0.0000 0.3398; neighbours 6 O at 2.01–2.22 Å, 3 W at 2.65–2.77 Å
O ×2 at 0.2413 0.5000 0.9793; neighbours 5 W at 2.02–2.80 Å
O ×2 at 0.4192 0.0000 0.0271; neighbours 4 W at 2.03–2.14 Å
O ×2 at 0.3231 0.0000 0.4058; neighbours 3 W at 2.01–2.04 Å
O ×2 at 0.1489 0.5000 0.5702; neighbours 4 W at 1.98–2.09 Å
O ×2 at 0.1661 0.0000 0.8505; neighbours 3 W at 2.05–2.21 Å, 2 Zn at 2.27 Å
O ×2 at 0.3765 0.5000 0.1408; neighbours 3 W at 2.00–2.08 Å
O ×2 at 0.3329 0.5000 0.2880; neighbours 2 W at 2.05 Å, 2 Zn at 2.09 Å
O ×2 at 0.1681 0.0000 0.6784; neighbours 2 Zn at 2.05 Å, 3 W at 2.19–2.35 Å
O ×2 at 0.3642 0.5000 0.8341; neighbours 1 Zn at 2.00 Å, 4 W at 2.19–2.23 Å
O ×2 at 0.1605 0.0000 0.1664; neighbours 1 Zn at 2.03 Å, 4 W at 2.13–2.25 Å
O ×2 at 0.1026 0.0000 0.3695; neighbours 1 Zn at 2.06 Å, 4 W at 2.15–2.22 Å
O ×2 at 0.3748 0.5000 0.6540; neighbours 4 W at 2.08–2.20 Å
O ×2 at 0.0213 0.5000 0.7457; neighbours 2 W at 1.88–2.00 Å, 1 Zn at 2.17 Å
O ×2 at 0.0391 0.5000 0.2500; neighbours 2 W at 1.97–2.04 Å, 2 Zn at 2.23 Å
Volume 141.2 Å³ per formula unit, formation energy −388 kcal/mol